## Relaxed crystal structures (computed, ±5 kJ/mol per atom)

Y2Ni5Al5
Space group Pm (No. 6), 36 atoms in the conventional cell
Cell: a = 8.852 Å, b = 4.047 Å, c = 15.434 Å, β = 90.24 °
Y ×1 at 0.0006 0.5000 0.6638; neighbours 8 Ni at 3.02–3.12 Å, 10 Al at 3.08–3.29 Å, 2 Y at 4.05 Å
Y ×1 at 0.5042 0.5000 0.1652; neighbours 7 Ni at 3.01–3.14 Å, 11 Al at 3.08–3.31 Å, 2 Y at 4.05 Å
Y ×1 at 0.5022 0.5000 0.8305; neighbours 8 Ni at 3.00–3.12 Å, 10 Al at 3.07–3.29 Å, 2 Y at 4.05 Å
Y ×1 at 0.0051 0.5000 0.3363; neighbours 7 Ni at 3.03–3.13 Å, 11 Al at 3.10–3.31 Å, 2 Y at 4.05 Å
Y ×1 at 0.9871 0.0000 0.9985; neighbours 8 Ni at 2.77–3.27 Å, 10 Al at 3.22–3.41 Å, 2 Y at 4.05 Å
Y ×1 at 0.4972 0.0000 0.5059; neighbours 10 Ni at 2.77–3.31 Å, 8 Al at 3.15–3.40 Å, 2 Y at 4.05 Å
Al ×1 at 0.0114 0.0000 0.4985; neighbours 6 Ni at 2.40–2.63 Å, 2 Al at 2.84 Å, 4 Y at 3.22–3.26 Å
Al ×1 at 0.5087 0.0000 0.9988; neighbours 6 Ni at 2.42–2.62 Å, 2 Al at 2.75 Å, 4 Y at 3.27–3.29 Å
Al ×1 at 0.7472 0.0000 0.7422; neighbours 6 Ni at 2.39–2.63 Å, 2 Al at 2.83 Å, 4 Y at 3.26 Å
Al ×1 at 0.2550 0.0000 0.2486; neighbours 4 Ni at 2.44–2.47 Å, 4 Al at 2.72–2.80 Å, 4 Y at 3.26–3.29 Å
Al ×1 at 0.2471 0.0000 0.7520; neighbours 4 Ni at 2.42–2.45 Å, 4 Al at 2.70–2.84 Å, 4 Y at 3.26 Å
Al ×1 at 0.7546 0.0000 0.2526; neighbours 4 Ni at 2.44–2.48 Å, 4 Al at 2.71–2.79 Å, 4 Y at 3.26–3.29 Å
Al ×1 at 0.1490 0.5000 0.1478; neighbours 4 Ni at 2.47 Å, 4 Al at 2.65–2.72 Å, 4 Y at 3.15–3.38 Å
Al ×1 at 0.1451 0.5000 0.8520; neighbours 4 Ni at 2.48 Å, 4 Al at 2.64–2.70 Å, 4 Y at 3.17–3.35 Å
Al ×1 at 0.6510 0.5000 0.3528; neighbours 4 Ni at 2.46 Å, 4 Al at 2.64–2.71 Å, 4 Y at 3.15–3.40 Å
Al ×1 at 0.2977 0.5000 0.9992; neighbours 4 Ni at 2.46 Å, 4 Al at 2.64–2.75 Å, 4 Y at 3.14–3.41 Å
Al ×1 at 0.7865 0.5000 0.5058; neighbours 5 Ni at 2.39–2.53 Å, 3 Al at 2.64–2.84 Å, 4 Y at 3.08–3.26 Å
Al ×1 at 0.8462 0.5000 0.8575; neighbours 5 Ni at 2.40–2.55 Å, 3 Al at 2.65–2.83 Å, 4 Y at 3.07–3.29 Å
Al ×1 at 0.3525 0.5000 0.3610; neighbours 5 Ni at 2.40–2.55 Å, 3 Al at 2.65–2.80 Å, 4 Y at 3.10–3.31 Å
Al ×1 at 0.3595 0.5000 0.6405; neighbours 6 Ni at 2.44–2.56 Å, 2 Al at 2.84 Å, 4 Y at 3.15–3.20 Å
Al ×1 at 0.8496 0.5000 0.1408; neighbours 5 Ni at 2.41–2.57 Å, 3 Al at 2.65–2.79 Å, 4 Y at 3.08–3.31 Å
Ni ×1 at 0.9942 0.0000 0.8159; neighbours 6 Al at 2.45–2.50 Å, 2 Ni at 2.76–2.86 Å, 3 Y at 2.82–3.10 Å
Ni ×1 at 0.5020 0.0000 0.3208; neighbours 6 Al at 2.45–2.50 Å, 2 Ni at 2.75–2.79 Å, 3 Y at 2.86–3.14 Å
Ni ×1 at 0.2256 0.0000 0.5958; neighbours 4 Al at 2.41–2.44 Å, 4 Ni at 2.50–2.93 Å, 3 Y at 2.78–3.03 Å
Ni ×1 at 0.7240 0.0000 0.0954; neighbours 4 Al at 2.41–2.44 Å, 4 Ni at 2.52–3.01 Å, 3 Y at 2.77–3.01 Å
Ni ×1 at 0.7832 0.0000 0.5887; neighbours 4 Al at 2.39–2.46 Å, 4 Ni at 2.53–2.97 Å, 3 Y at 2.83–3.02 Å
Ni ×1 at 0.2737 0.0000 0.0888; neighbours 6 Al at 2.46–2.51 Å, 2 Ni at 2.76–2.81 Å, 3 Y at 2.89–3.10 Å
Ni ×1 at 0.4936 0.0000 0.6853; neighbours 4 Al at 2.41–2.44 Å, 4 Ni at 2.51–2.97 Å, 3 Y at 2.77–3.02 Å
Ni ×1 at 0.0009 0.0000 0.1814; neighbours 6 Al at 2.45–2.50 Å, 2 Ni at 2.78–2.81 Å, 3 Y at 2.82–3.13 Å
Ni ×1 at 0.7208 0.0000 0.9006; neighbours 4 Al at 2.40–2.46 Å, 4 Ni at 2.54–3.01 Å, 3 Y at 2.79–3.00 Å
Ni ×1 at 0.2293 0.0000 0.4062; neighbours 4 Al at 2.40–2.44 Å, 4 Ni at 2.51–2.93 Å, 3 Y at 2.82–3.03 Å
Ni ×1 at 0.2727 0.0000 0.9099; neighbours 6 Al at 2.45–2.49 Å, 2 Ni at 2.76–2.86 Å, 3 Y at 2.88–3.12 Å
Ni ×1 at 0.7750 0.0000 0.4122; neighbours 6 Al at 2.47–2.49 Å, 2 Ni at 2.72–2.79 Å, 3 Y at 2.86–3.10 Å
Ni ×1 at 0.6973 0.5000 0.9987; neighbours 4 Ni at 2.52 Å, 4 Al at 2.55–2.62 Å, 4 Y at 3.09–3.27 Å
Ni ×1 at 0.2019 0.5000 0.5011; neighbours 4 Ni at 2.50 Å, 4 Al at 2.55–2.63 Å, 4 Y at 3.08–3.31 Å
Ni ×1 at 0.6488 0.5000 0.6490; neighbours 4 Ni at 2.51–2.53 Å, 4 Al at 2.53–2.63 Å, 4 Y at 3.09–3.28 Å
Volume 184.3 Å³ per formula unit, formation energy -739 kJ/mol

YNi2Al3
Space group P6/mmm (No. 191), 18 atoms in the conventional cell
Cell: a = 9.000 Å, c = 4.044 Å
Y ×2 at 0.3333 0.6667 0.5000; neighbours 6 Ni at 3.11 Å, 12 Al at 3.18–3.29 Å, 2 Y at 4.04 Å
Y ×1 at 0.0000 0.0000 0.0000; neighbours 6 Ni at 2.83 Å, 12 Al at 3.35 Å, 2 Y at 4.04 Å
Al ×6 at 0.0000 0.2961 0.5000; neighbours 4 Ni at 2.48 Å, 4 Al at 2.67–2.73 Å, 4 Y at 3.18–3.35 Å
Al ×3 at 0.0000 0.5000 0.0000; neighbours 4 Ni at 2.49 Å, 4 Al at 2.73 Å, 4 Y at 3.29 Å
Ni ×6 at 0.8182 0.1818 0.0000; neighbours 6 Al at 2.48 Å, 3 Y at 2.83–3.11 Å, 2 Ni at 2.83 Å
Volume 94.6 Å³ per formula unit, formation energy -388 kJ/mol
Same arrangement of atoms: GdNi2Al3, DyNi2Al3, EuPd2Al3, HoNi2Al3

YNiAl
Space group Amm2 (No. 38), 24 atoms in the conventional cell
Cell: a = 8.481 Å, b = 5.383 Å, c = 9.221 Å
Y ×4 at 0.2959 0.0000 0.3333; neighbours 5 Ni at 2.94–3.20 Å, 7 Al at 3.12–3.19 Å, 4 Y at 3.25–3.46 Å
Y ×4 at 0.1777 0.0000 0.6692; neighbours 4 Y at 3.01–3.26 Å, 7 Ni at 3.04–3.12 Å, 5 Al at 3.06–3.17 Å
Al ×4 at 0.2380 0.0000 0.9964; neighbours 4 Ni at 2.54–2.68 Å, 2 Al at 2.74 Å, 6 Y at 3.06–3.17 Å
Al ×4 at 0.5000 0.2457 0.5864; neighbours 2 Ni at 2.63–2.71 Å, 4 Al at 2.65–2.74 Å, 6 Y at 3.13–3.19 Å
Ni ×2 at 0.5000 0.0000 0.8333; neighbours 6 Al at 2.63–2.71 Å, 6 Y at 3.12–3.20 Å
Ni ×4 at 0.0000 0.7520 0.4156; neighbours 2 Al at 2.54 Å, 4 Ni at 2.67–2.71 Å, 6 Y at 2.94–3.09 Å
Ni ×2 at 0.0000 0.0000 0.1651; neighbours 2 Al at 2.55 Å, 4 Ni at 2.67 Å, 6 Y at 2.95–3.08 Å
Volume 52.6 Å³ per formula unit, formation energy -154 kJ/mol

YNiAl2
Space group Cmcm (No. 63), 16 atoms in the conventional cell
Cell: a = 4.035 Å, b = 10.183 Å, c = 6.857 Å
Y ×4 at 0.0000 0.4386 0.7500; neighbours 5 Ni at 2.82–3.77 Å, 10 Al at 3.06–3.29 Å, 4 Y at 3.65–4.03 Å
Al ×8 at 0.5000 0.3428 0.4453; neighbours 3 Ni at 2.46–2.49 Å, 3 Al at 2.68–2.86 Å, 5 Y at 3.06–3.29 Å
Ni ×4 at 0.5000 0.2159 0.7500; neighbours 6 Al at 2.46–2.49 Å, 5 Y at 2.82–3.77 Å
Volume 70.4 Å³ per formula unit, formation energy -259 kJ/mol

YNiAl3
Space group Pnma (No. 62), 20 atoms in the conventional cell
Cell: a = 8.118 Å, b = 4.037 Å, c = 10.577 Å
Y ×4 at 0.6864 0.2500 0.9910; neighbours 11 Al at 3.02–3.62 Å, 4 Ni at 3.08–3.73 Å, 4 Y at 3.64–4.04 Å
Al ×4 at 0.9451 0.7500 0.9163; neighbours 3 Ni at 2.44–2.49 Å, 6 Al at 2.62–2.98 Å, 3 Y at 3.02–3.15 Å
Al ×4 at 0.1139 0.7500 0.2864; neighbours 2 Ni at 2.35–2.38 Å, 6 Al at 2.90–2.98 Å, 4 Y at 3.16–3.35 Å
Al ×4 at 0.8567 0.2500 0.2786; neighbours 2 Ni at 2.49 Å, 6 Al at 2.62–2.90 Å, 4 Y at 3.04–3.62 Å
Ni ×4 at 0.3930 0.7500 0.3566; neighbours 7 Al at 2.35–2.49 Å, 4 Y at 3.08–3.73 Å
Volume 86.7 Å³ per formula unit, formation energy -301 kJ/mol

Y4Ni6Al23
Space group C2/m (No. 12), 66 atoms in the conventional cell
Cell: a = 15.787 Å, b = 4.051 Å, c = 18.167 Å, β = 112.83 °
Y ×4 at 0.2643 0.0000 0.7185; neighbours 13 Al at 3.01–3.36 Å, 4 Ni at 3.24–3.73 Å, 3 Y at 4.05–4.74 Å
Y ×4 at 0.4273 0.0000 0.0929; neighbours 13 Al at 3.04–3.31 Å, 3 Ni at 3.22–3.71 Å, 3 Y at 4.05–4.74 Å
Al ×2 at 0.5000 0.5000 0.0000; neighbours 4 Al at 2.87 Å, 4 Y at 3.13 Å
Al ×4 at 0.6444 0.5000 0.3566; neighbours 2 Ni at 2.44 Å, 5 Al at 2.69–2.86 Å, 2 Y at 3.09 Å
Al ×4 at 0.5809 0.5000 0.1860; neighbours 6 Al at 2.84–2.98 Å, 4 Y at 3.11–3.13 Å
Al ×4 at 0.0900 0.0000 0.5510; neighbours 3 Ni at 2.39–2.51 Å, 6 Al at 2.65–2.80 Å, 1 Y at 3.21 Å
Al ×4 at 0.5905 0.5000 0.7814; neighbours 2 Ni at 2.38–2.43 Å, 5 Al at 2.72–2.98 Å, 3 Y at 3.14–3.36 Å
Al ×4 at 0.7011 0.5000 0.0205; neighbours 3 Ni at 2.41–2.50 Å, 5 Al at 2.60–2.97 Å, 3 Y at 3.04–3.29 Å
Al ×4 at 0.8898 0.5000 0.3367; neighbours 3 Ni at 2.50–2.52 Å, 5 Al at 2.69–2.80 Å, 2 Y at 3.02 Å
Al ×4 at 0.2556 0.0000 0.5463; neighbours 3 Ni at 2.38–2.54 Å, 6 Al at 2.59–2.75 Å, 1 Y at 3.08 Å
Al ×4 at 0.5320 0.0000 0.2809; neighbours 8 Al at 2.69–2.95 Å, 2 Ni at 2.72 Å, 2 Y at 3.16–3.21 Å
Al ×4 at 0.7737 0.5000 0.1756; neighbours 2 Ni at 2.43 Å, 4 Al at 2.60–2.83 Å, 3 Y at 3.01–3.31 Å
Al ×4 at 0.3780 0.0000 0.9044; neighbours 1 Ni at 2.34 Å, 6 Al at 2.84–2.97 Å, 3 Y at 3.06–3.20 Å
Al ×4 at 0.4335 0.0000 0.5596; neighbours 3 Ni at 2.38–2.49 Å, 5 Al at 2.69–2.78 Å
Ni ×4 at 0.5079 0.5000 0.6375; neighbours 9 Al at 2.39–2.72 Å, 1 Y at 3.73 Å
Ni ×4 at 0.2275 0.0000 0.8986; neighbours 7 Al at 2.34–2.50 Å, 4 Y at 3.22–3.71 Å
Ni ×4 at 0.8104 0.5000 0.4321; neighbours 8 Al at 2.38–2.54 Å, 2 Y at 3.24 Å
Volume 535.4 Å³ per formula unit, formation energy -1705 kJ/mol

Y3Ni8Al
Space group Cmcm (No. 63), 48 atoms in the conventional cell
Cell: a = 5.060 Å, b = 8.770 Å, c = 16.389 Å
Y ×4 at 0.5000 0.0009 0.2500; neighbours 9 Ni at 2.64–2.92 Å, 3 Al at 2.92 Å, 6 Y at 4.41 Å
Y ×8 at 0.5000 0.3338 0.9515; neighbours 12 Ni at 2.77–3.07 Å, 1 Al at 3.30 Å, 6 Y at 3.32–4.42 Å
Al ×4 at 0.5000 0.3328 0.7500; neighbours 5 Y at 2.92–3.30 Å, 3 Ni at 2.92 Å
Ni ×16 at 0.2602 0.4134 0.3818; neighbours 6 Ni at 2.42–2.64 Å, 4 Y at 2.64–3.07 Å
Ni ×8 at 0.5000 0.1742 0.3820; neighbours 6 Ni at 2.42–2.64 Å, 4 Y at 2.64–3.07 Å
Ni ×4 at 0.5000 0.3337 0.2500; neighbours 6 Ni at 2.57 Å, 3 Y at 2.92 Å, 3 Al at 2.92 Å
Ni ×4 at 0.0000 0.5000 0.5000; neighbours 6 Ni at 2.46 Å, 6 Y at 3.03 Å
Volume 181.8 Å³ per formula unit, formation energy -331 kJ/mol

YbNiAl2
Space group Cmcm (No. 63), 16 atoms in the conventional cell
Cell: a = 4.031 Å, b = 10.000 Å, c = 6.929 Å
Yb ×4 at 0.0000 0.0590 0.7500; neighbours 5 Ni at 2.76–3.81 Å, 10 Al at 3.08–3.25 Å, 4 Yb at 3.66–4.03 Å
Al ×8 at 0.5000 0.1576 0.4453; neighbours 3 Ni at 2.46–2.50 Å, 3 Al at 2.71–2.84 Å, 5 Yb at 3.08–3.25 Å
Ni ×4 at 0.5000 0.2829 0.7500; neighbours 6 Al at 2.46–2.50 Å, 5 Yb at 2.76–3.81 Å
Volume 69.8 Å³ per formula unit, formation energy -202 kJ/mol

## Mg14NiAl polymorphs (±10 kJ/mol)

a) P-6m2, 332.7 Å³ per formula unit, relative energy 2.3 kJ/mol
   Mg: 10 to 12 Mg at 3.00–3.22 Å, 0 to 2 Al at 3.10 Å, 0 to 2 Ni at 2.95–3.11 Å
   Al: 12 Mg at 3.10 Å
   Ni: 12 Mg at 2.95–3.11 Å
b) Amm2, 334.4 Å³ per formula unit, relative energy 0.0 kJ/mol
   Mg: 8 to 12 Mg at 2.98–3.27 Å, 0 to 1 Ni at 2.89–2.93 Å, 0 to 2 Al at 2.91–3.23 Å
   Al: 10 Mg at 2.91–3.23 Å
   Ni: 8 Mg at 2.89–2.93 Å

## Ni3Al polymorphs (±7 meV/atom)

1) Fm-3m, 44.7 Å³ per formula unit, energy above the lowest 44 meV/atom; a = 5.635 Å
   Al (0.000, 0.500, 0.000): 14 Ni at 2.44–2.82 Å
   Ni (0.250, 0.250, 0.250): 4 Al at 2.44 Å, 10 Ni at 2.44–2.82 Å
   Ni (0.500, 0.500, 0.000): 8 Ni at 2.44 Å, 6 Al at 2.82 Å

2) Pm-3m, 44.5 Å³ per formula unit, energy above the lowest 0 meV/atom; a = 3.543 Å
   Al (0.000, 0.000, 0.000): 12 Ni at 2.51 Å
   Ni (0.000, 0.500, 0.500): 8 Ni at 2.51 Å, 4 Al at 2.51 Å

3) P6_3/mmc, 44.5 Å³ per formula unit, energy above the lowest 8 meV/atom; a = 5.036 Å, c = 4.055 Å
   Al (0.667, 0.333, 0.250): 12 Ni at 2.50 Å
   Ni (0.329, 0.165, 0.750): 8 Ni at 2.48–2.55 Å, 4 Al at 2.50 Å

## Mg6NiAl polymorphs (±1.2 kcal/mol)

a) Amm2, 152.8 Å³ per formula unit, energy above the lowest 0.0 kcal/mol
   Mg: 2 Al at 2.87–3.23 Å, 8 Mg at 2.90–3.20 Å, 2 Ni at 2.96 Å
   Mg: 10 Mg at 2.95–3.06 Å, 2 Al at 3.05 Å
   Mg: 2 Ni at 2.83–3.26 Å, 2 Al at 2.96 Å, 8 Mg at 2.96–3.12 Å
   Mg: 10 Mg at 2.95–3.07 Å, 2 Ni at 3.06 Å
   Al: 2 Ni at 2.79 Å, 10 Mg at 2.87–3.23 Å
   Ni: 2 Al at 2.79 Å, 10 Mg at 2.83–3.26 Å

b) Amm2, 152.5 Å³ per formula unit, energy above the lowest 1.9 kcal/mol
   Mg: 8 Mg at 2.97–3.04 Å, 2 Ni at 3.01–3.05 Å, 2 Al at 3.01–3.04 Å
   Mg: 8 Mg at 2.89–3.17 Å, 2 Ni at 2.93 Å, 2 Al at 2.99 Å
   Mg: 2 Al at 2.94 Å, 10 Mg at 2.97–3.06 Å
   Mg: 10 Mg at 2.89–3.17 Å, 2 Ni at 2.91 Å
   Al: 10 Mg at 2.94–3.04 Å, 2 Ni at 3.04 Å
   Ni: 10 Mg at 2.91–3.05 Å, 2 Al at 3.04 Å

## Relaxed crystal structures (±0.05 eV per atom)

Ni2AlO4
Space group C2/c (No. 15), 28 atoms in the conventional cell
Cell: a = 7.966 Å, b = 7.967 Å, c = 5.695 Å, β = 133.34 °
Al ×4 at 0.5000 0.8862 0.2500; neighbours 4 O at 1.79 Å
Ni ×4 at 0.7500 0.2500 0.5000; neighbours 6 O at 1.88–2.11 Å
Ni ×4 at 0.5000 0.5000 0.0000; neighbours 6 O at 2.01–2.04 Å
O ×8 at 0.5138 0.7546 0.0074; neighbours 1 Al at 1.80 Å, 3 Ni at 1.91–2.11 Å
O ×8 at 0.7523 0.0142 0.5089; neighbours 1 Al at 1.79 Å, 3 Ni at 1.88–2.04 Å
Volume 65.7 Å³ per formula unit, formation energy -13.53 eV per formula unit

KTi2F7
Space group P2/m (No. 10), 10 atoms in the conventional cell
Cell: a = 5.984 Å, b = 3.973 Å, c = 6.133 Å, β = 116.56 °
K ×1 at 0.5000 0.0000 0.0000; neighbours 10 F at 2.74–3.08 Å
Ti ×2 at 0.1918 0.5000 0.3045; neighbours 7 F at 1.99–2.13 Å
F ×2 at 0.8369 0.5000 0.0543; neighbours 2 Ti at 1.99–2.13 Å, 2 K at 2.74 Å
F ×2 at 0.2022 0.0000 0.3007; neighbours 2 Ti at 1.99 Å, 1 K at 3.08 Å
F ×2 at 0.5342 0.5000 0.3296; neighbours 2 Ti at 1.99–2.11 Å, 2 K at 2.78 Å
F ×1 at 0.0000 0.5000 0.5000; neighbours 2 Ti at 2.00 Å
Volume 130.4 Å³ per formula unit, formation energy -35.25 eV per formula unit

EuFe2As2
Space group I4/mmm (No. 139), 10 atoms in the conventional cell
Cell: a = 3.892 Å, c = 11.947 Å
Eu ×2 at 0.5000 0.5000 0.5000; neighbours 8 As at 3.20 Å, 8 Fe at 3.56 Å, 4 Eu at 3.89 Å
Fe ×4 at 0.0000 0.5000 0.7500; neighbours 4 As at 2.37 Å, 4 Fe at 2.75 Å, 4 Eu at 3.56 Å
As ×4 at 0.0000 0.0000 0.6371; neighbours 4 Fe at 2.37 Å, 4 Eu at 3.20 Å
Volume 90.5 Å³ per formula unit, formation energy -3.11 eV per formula unit